# Crystal structures (calculated, from a machine-learned potential, ±0.03 eV/atom)

### EuCrBiZrO6
Space group R3 (No. 146), 30 atoms in the conventional cell
Cell: a = 5.641 Å, c = 14.036 Å
Eu ×3 at 0.6667 0.3333 0.0935; neighbours 12 O at 2.53–3.16 Å
Zr ×3 at 0.3333 0.6667 0.1746; neighbours 6 O at 2.00–2.18 Å
Cr ×3 at 0.6667 0.3333 0.3298; neighbours 6 O at 1.97–2.00 Å
Bi ×3 at 0.0000 0.0000 0.2867; neighbours 6 O at 2.26–2.54 Å
O ×9 at 0.1183 0.7697 0.0683; neighbours 1 Cr at 2.00 Å, 1 Zr at 2.18 Å, 1 Bi at 2.26 Å, 2 Eu at 2.53–3.16 Å
O ×9 at 0.5660 0.5537 0.2477; neighbours 1 Cr at 1.97 Å, 1 Zr at 2.00 Å, 1 Bi at 2.54 Å, 2 Eu at 2.69–3.05 Å
Volume 128.9 Å³ per formula unit, formation energy -2.692 eV/atom

---

### MgCrFeBi2O6
Space group P1 (No. 1), 11 atoms in the conventional cell
Cell: a = 5.521 Å, b = 5.572 Å, c = 6.236 Å, α = 94.25 °, β = 108.70 °, γ = 118.14 °
Mg ×1 at 0.7302 0.8768 0.6112; neighbours 6 O at 1.97–2.37 Å
Cr ×1 at 0.5274 0.2601 0.7782; neighbours 4 O at 1.99–2.10 Å
Fe ×1 at 0.4958 0.6845 0.0920; neighbours 4 O at 1.96–2.09 Å
Bi ×1 at 0.0411 0.5271 0.5758; neighbours 5 O at 2.17–2.74 Å
Bi ×1 at 0.2203 0.0807 0.1963; neighbours 5 O at 2.09–2.78 Å
O ×1 at 0.4841 0.8902 0.8460; neighbours 1 Fe at 1.98 Å, 1 Cr at 2.05 Å, 1 Bi at 2.26 Å, 1 Mg at 2.31 Å
O ×1 at 0.8468 0.6411 0.7859; neighbours 1 Mg at 1.97 Å, 1 Cr at 2.00 Å, 2 Bi at 2.17–2.78 Å
O ×1 at 0.5772 0.1213 0.5010; neighbours 1 Mg at 1.97 Å, 1 Cr at 1.99 Å, 2 Bi at 2.16–2.35 Å
O ×1 at 0.3676 0.5129 0.3288; neighbours 1 Fe at 1.96 Å, 2 Bi at 2.14–2.74 Å, 1 Mg at 2.14 Å
O ×1 at 0.1898 0.3129 0.8183; neighbours 1 Fe at 2.09 Å, 1 Cr at 2.10 Å, 2 Bi at 2.19–2.77 Å, 1 Mg at 2.37 Å
O ×1 at 0.9086 0.9179 0.3474; neighbours 1 Fe at 2.00 Å, 1 Bi at 2.09 Å, 1 Mg at 2.15 Å
Volume 154.3 Å³ per formula unit, formation energy -1.538 eV/atom